MgZn4Se8O20 polymorphs (calculated, machine-learned potential, ±5 kcal/mol)

A) P1, 434.6 Å³ per formula unit, relative energy 0.0 kcal/mol; a = 6.135 Å, b = 6.681 Å, c = 10.632 Å, α = 91.4 °, β = 93.7 °, γ = 91.4 °
   Mg: 5 O at 2.00–2.21 Å
   Zn: 5 to 6 O at 1.98–2.31 Å
   Se: 2 to 3 O at 1.64–1.85 Å
   O: 1 to 2 Se at 1.64–1.85 Å, 0 to 1 Mg at 2.00–2.21 Å, 0 to 2 Zn at 1.98–2.31 Å
B) P1, 447.0 Å³ per formula unit, relative energy 9.0 kcal/mol; a = 5.949 Å, b = 6.910 Å, c = 10.895 Å, α = 89.1 °, β = 86.7 °, γ = 89.3 °
   Mg: 5 O at 2.00–2.15 Å
   Zn: 4 to 6 O at 1.92–2.25 Å
   Se: 2 to 3 O at 1.65–1.86 Å
   O: 1 to 2 Se at 1.65–1.86 Å, 0 to 2 Zn at 1.92–2.25 Å, 0 to 1 Mg at 2.00–2.15 Å
C) P1, 442.4 Å³ per formula unit, relative energy 12.9 kcal/mol; a = 6.144 Å, b = 6.749 Å, c = 10.724 Å, α = 86.4 °, β = 85.8 °, γ = 87.9 °
   Mg: 5 O at 1.96–2.27 Å
   Zn: 5 to 6 O at 1.98–2.18 Å
   Se: 2 to 3 O at 1.64–1.86 Å
   O: 1 to 2 Se at 1.64–1.86 Å, 0 to 1 Mg at 1.96–2.27 Å, 0 to 2 Zn at 1.98–2.18 Å